Crystal structures (calculated, ±3 kJ/mol per atom)

Sn2TcReO6
Space group C2 (No. 5), 20 atoms in the conventional cell
Cell: a = 9.806 Å, b = 5.577 Å, c = 5.593 Å, β = 124.18 °
Re ×2 at 0.5000 0.9874 0.0000
Tc ×2 at 0.0000 0.0144 0.5000
Sn ×4 at 0.2236 0.9340 0.1973
O ×4 at 0.2530 0.0329 0.8029
O ×4 at 0.0069 0.7727 0.2333
O ×4 at 0.4908 0.7595 0.7401
Volume 126.5 Å³ per formula unit, formation energy -1229 kJ/mol

---

Sr5Re12O36
Space group P1 (No. 1), 53 atoms in the conventional cell
Cell: a = 7.890 Å, b = 8.026 Å, c = 12.927 Å, α = 90.23 °, β = 90.02 °, γ = 109.65 °
Sr ×1 at 0.8135 0.8075 0.1910
Sr ×1 at 0.9964 0.3630 0.0003
Sr ×1 at 0.5027 0.1451 0.5016
Sr ×1 at 0.1538 0.5005 0.5011
Sr ×1 at 0.8116 0.8085 0.8137
Re ×1 at 0.8224 0.1856 0.3177
Re ×1 at 0.6669 0.3112 0.1816
Re ×1 at 0.4327 0.5767 0.0681
Re ×1 at 0.9347 0.0618 0.5680
Re ×1 at 0.6096 0.1122 0.7545
Re ×1 at 0.8889 0.3811 0.7451
Re ×1 at 0.3791 0.8866 0.2520
Re ×1 at 0.1126 0.6150 0.2505
Re ×1 at 0.5660 0.4324 0.9304
Re ×1 at 0.0606 0.9327 0.4331
Re ×1 at 0.1826 0.8157 0.6816
Re ×1 at 0.3162 0.6802 0.8163
O ×1 at 0.8328 0.1702 0.1647
O ×1 at 0.9692 0.0362 0.3226
O ×1 at 0.6702 0.3265 0.0321
O ×1 at 0.4715 0.1127 0.1809
O ×1 at 0.8832 0.5216 0.1754
O ×1 at 0.3325 0.3461 0.9964
O ×1 at 0.6733 0.6703 0.0002
O ×1 at 0.5378 0.4755 0.1713
O ×1 at 0.8312 0.1852 0.4692
O ×1 at 0.6600 0.3223 0.3340
O ×1 at 0.2904 0.9969 0.3569
O ×1 at 0.9933 0.7112 0.3501
O ×1 at 0.2092 0.5084 0.1455
O ×1 at 0.4976 0.7890 0.1497
O ×1 at 0.0268 0.3897 0.3227
O ×1 at 0.1744 0.1677 0.5019
O ×1 at 0.8290 0.8369 0.4979
O ×1 at 0.3865 0.0235 0.6773
O ×1 at 0.1595 0.8327 0.1698
O ×1 at 0.6184 0.9759 0.3187
O ×1 at 0.3247 0.6700 0.3377
O ×1 at 0.6686 0.3240 0.6647
O ×1 at 0.9706 0.6102 0.6763
O ×1 at 0.8381 0.1684 0.8351
O ×1 at 0.7961 0.4932 0.8565
O ×1 at 0.5103 0.2173 0.8509
O ×1 at 0.0028 0.2891 0.6449
O ×1 at 0.7131 0.0057 0.6507
O ×1 at 0.3276 0.6609 0.6651
O ×1 at 0.4825 0.5461 0.8260
O ×1 at 0.1807 0.8243 0.5299
O ×1 at 0.1144 0.4704 0.8219
O ×1 at 0.5289 0.8857 0.8222
O ×1 at 0.3245 0.6690 0.9666
O ×1 at 0.0289 0.9611 0.6769
O ×1 at 0.1579 0.8237 0.8310
Volume 770.9 Å³ per formula unit, formation energy -9725 kJ/mol

---

Sr5Re2O12
Space group R-3c (No. 167), 342 atoms in the conventional cell
Cell: a = 9.911 Å, c = 56.507 Å
Sr ×36 at 0.3234 0.0135 0.9797
Sr ×36 at 0.3386 0.3742 0.8826
Sr ×12 at 0.6667 0.3333 0.9374
Sr ×6 at 0.3333 0.6667 0.9167
Re ×12 at 0.6667 0.3333 0.6712
Re ×18 at 0.9996 0.3329 0.9167
Re ×6 at 0.3333 0.6667 0.6667
O ×36 at 0.3135 0.1184 0.8938
O ×36 at 0.5467 0.3869 0.9747
O ×36 at 0.9212 0.4688 0.9159
O ×36 at 0.1772 0.0506 0.8211
O ×36 at 0.9988 0.8421 0.9814
O ×36 at 0.1353 0.4684 0.9419
Volume 267.0 Å³ per formula unit, formation energy -4851 kJ/mol
Same arrangement of atoms: Sr5I2O12

---

Sr2TbReO6
Space group Fm-3m (No. 225), 40 atoms in the conventional cell
Cell: a = 8.273 Å
Sr ×8 at 0.7500 0.2500 0.7500
Tb ×4 at 0.0000 0.0000 0.5000
Re ×4 at 0.5000 0.0000 0.5000
O ×24 at 0.0000 0.2646 0.5000
Volume 141.6 Å³ per formula unit, formation energy -2736 kJ/mol
Same arrangement of atoms: LaEu2SbO6, Sr2TbGeO6, Cs2LiInF6, Ca2MgMoO6

---

Sr2TmReO6
Space group Fm-3m (No. 225), 40 atoms in the conventional cell
Cell: a = 8.197 Å
Sr ×8 at 0.2500 0.7500 0.2500
Tm ×4 at 0.0000 0.0000 0.5000
Re ×4 at 0.5000 0.0000 0.5000
O ×24 at 0.0000 0.0000 0.7626
Volume 137.7 Å³ per formula unit, formation energy -2789 kJ/mol
Same arrangement of atoms: Cs2AgCeI6, Eu2ZrWO6, ZnBi2TiO6, Cs2AgInF6

---

Sr2YbReO6
Space group Fm-3m (No. 225), 40 atoms in the conventional cell
Cell: a = 8.176 Å
Sr ×8 at 0.7500 0.7500 0.2500
Yb ×4 at 0.0000 0.0000 0.5000
Re ×4 at 0.0000 0.5000 0.5000
O ×24 at 0.5000 0.2622 0.0000
Volume 136.6 Å³ per formula unit, formation energy -2731 kJ/mol
Same arrangement of atoms: K2AgSbF6, Ba2CaReO6, K2TlYF6, Rb2CuGaF6


Crystal structures (±0.04 eV/atom)

### UReO3
Space group Pm-3m (No. 221), 5 atoms in the conventional cell
Cell: a = 3.957 Å
U ×1; neighbours 12 O at 2.80 Å
Re ×1; neighbours 6 O at 1.98 Å
O ×3; neighbours 2 Re at 1.98 Å, 4 U at 2.80 Å
Volume 62.0 Å³ per formula unit, formation energy -1.773 eV/atom

### VReO4
Space group Cmmm (No. 65), 24 atoms in the conventional cell
Cell: a = 6.551 Å, b = 6.754 Å, c = 5.583 Å
V ×2; neighbours 6 O at 1.96–2.07 Å, 2 V at 2.79 Å
V ×2; neighbours 6 O at 1.88–1.91 Å, 2 V at 2.79 Å
Re ×4; neighbours 6 O at 1.93–2.01 Å, 1 Re at 2.52 Å
O ×4; neighbours 1 V at 1.88 Å, 2 Re at 1.96 Å
O ×4; neighbours 2 Re at 2.01 Å, 1 V at 2.07 Å
O ×8; neighbours 2 V at 1.91–1.96 Å, 1 Re at 1.93 Å
Volume 61.7 Å³ per formula unit, formation energy -2.017 eV/atom